## Crystal structure (calculated, ±0.7 kcal/mol per atom)

CsErW2O8
Space group C2/c (No. 15), 48 atoms in the conventional cell
Cell: a = 10.676 Å, b = 10.478 Å, c = 7.544 Å, β = 130.22 °
Cs ×4 at 0.0000 0.1954 0.2500; neighbours 14 O at 2.90–3.90 Å
Er ×4 at 0.0000 0.7722 0.2500; neighbours 8 O at 2.28–2.74 Å
W ×8 at 0.8066 0.5035 0.2725; neighbours 6 O at 1.78–2.27 Å
O ×8 at 0.8151 0.4320 0.0669; neighbours 2 W at 1.78–2.27 Å, 2 Cs at 2.90 Å
O ×8 at 0.2770 0.6576 0.3727; neighbours 1 W at 1.83 Å, 2 Er at 2.36–2.74 Å, 2 Cs at 3.09–3.90 Å
O ×8 at 0.0219 0.6084 0.4666; neighbours 2 W at 1.99–2.07 Å, 1 Er at 2.28 Å, 1 Cs at 3.08 Å
O ×8 at 0.6332 0.4195 0.2022; neighbours 1 W at 1.79 Å, 1 Er at 2.28 Å, 2 Cs at 2.97–3.34 Å
Volume 161.1 Å³ per formula unit, formation energy -753 kcal/mol